Relaxed crystal structures (computed, ±0.03 eV per atom)

Mg14CoNiO16
Space group P4/mmm (No. 123), 32 atoms in the conventional cell
Cell: a = 8.375 Å, c = 4.187 Å
Mg ×2 at 0.5000 0.0000 0.0000; neighbours 6 O at 2.07–2.09 Å
Mg ×4 at 0.5000 0.7504 0.5000; neighbours 6 O at 2.09 Å
Mg ×4 at 0.0000 0.7510 0.5000; neighbours 6 O at 2.09–2.10 Å
Mg ×4 at 0.7506 0.7506 0.0000; neighbours 6 O at 2.09 Å
Co ×1 at 0.5000 0.5000 0.0000; neighbours 6 O at 2.09–2.12 Å
Ni ×1 at 0.0000 0.0000 0.0000; neighbours 6 O at 2.09 Å
O ×4 at 0.7530 0.5000 0.0000; neighbours 5 Mg at 2.07–2.10 Å, 1 Co at 2.12 Å
O ×4 at 0.7496 0.0000 0.0000; neighbours 5 Mg at 2.09 Å, 1 Ni at 2.10 Å
O ×4 at 0.7500 0.7500 0.5000; neighbours 6 Mg at 2.09 Å
O ×1 at 0.5000 0.5000 0.5000; neighbours 2 Co at 2.09 Å, 4 Mg at 2.10 Å
O ×2 at 0.5000 0.0000 0.5000; neighbours 6 Mg at 2.09 Å
O ×1 at 0.0000 0.0000 0.5000; neighbours 4 Mg at 2.09 Å, 2 Ni at 2.09 Å
Volume 293.6 Å³ per formula unit, formation energy -92.62 eV per formula unit

MgCoNiV4O12
Space group C2 (No. 5), 38 atoms in the conventional cell
Cell: a = 10.459 Å, b = 8.562 Å, c = 5.575 Å, β = 111.28 °
Mg ×2 at 0.0000 0.7060 0.0000; neighbours 4 O at 2.00 Å
V ×4 at 0.7785 0.3844 0.9287; neighbours 5 O at 1.63–2.11 Å
V ×4 at 0.7784 0.5986 0.4628; neighbours 4 O at 1.69–1.77 Å
Co ×2 at 0.0000 0.0628 0.0000; neighbours 6 O at 2.05–2.07 Å
Ni ×2 at 0.0000 0.9111 0.5000; neighbours 6 O at 2.05–2.11 Å
O ×4 at 0.0938 0.8801 0.8904; neighbours 1 V at 1.87 Å, 1 Mg at 2.00 Å, 1 Co at 2.05 Å, 1 Ni at 2.05 Å
O ×4 at 0.8680 0.2280 0.0437; neighbours 1 V at 1.63 Å, 1 Co at 2.05 Å
O ×4 at 0.6083 0.5784 0.3918; neighbours 1 V at 1.69 Å, 1 Ni at 2.05 Å, 1 Co at 2.07 Å
O ×4 at 0.8652 0.5464 0.7899; neighbours 2 V at 1.77–1.96 Å, 1 Mg at 2.01 Å
O ×4 at 0.8330 0.5040 0.2520; neighbours 2 V at 1.69–1.97 Å
O ×4 at 0.8138 0.7950 0.4475; neighbours 2 V at 1.73–2.11 Å, 1 Ni at 2.11 Å
Volume 232.6 Å³ per formula unit, formation energy -42.14 eV per formula unit

MgCo4Ni2S8
Space group I-4m2 (No. 119), 30 atoms in the conventional cell
Cell: a = 6.538 Å, c = 11.539 Å
Mg ×2 at 0.5000 0.5000 0.0000; neighbours 4 S at 2.38 Å
Co ×8 at 0.7364 0.0000 0.3108; neighbours 5 S at 2.19–2.28 Å
Ni ×2 at 0.0000 0.5000 0.2500; neighbours 4 S at 2.11 Å
Ni ×2 at 0.0000 0.0000 0.0000; neighbours 4 S at 2.27 Å
S ×8 at 0.7132 0.5000 0.1668; neighbours 1 Ni at 2.11 Å, 2 Co at 2.23 Å, 1 Mg at 2.38 Å
S ×8 at 0.0000 0.2731 0.8789; neighbours 3 Co at 2.19–2.28 Å, 1 Ni at 2.27 Å
Volume 246.6 Å³ per formula unit, formation energy -6.77 eV per formula unit

Relaxed crystal structures (±0.05 eV/atom)

MgCo4Ni2S8
Space group R-3m (No. 166), 45 atoms in the conventional cell
Cell: a = 6.594 Å, c = 17.196 Å
Mg ×3 at 0.0000 0.0000 0.0000; neighbours 6 S at 2.50 Å
Co ×3 at 0.6667 0.3333 0.8333; neighbours 6 S at 2.27 Å
Co ×9 at 0.5000 0.0000 0.0000; neighbours 6 S at 2.24–2.32 Å
Ni ×6 at 0.0000 0.0000 0.8603; neighbours 4 S at 2.15–2.28 Å
S ×6 at 0.0000 0.0000 0.7355; neighbours 1 Ni at 2.15 Å, 3 Co at 2.24 Å
S ×18 at 0.5139 0.0278 0.7493; neighbours 3 Co at 2.27–2.32 Å, 1 Ni at 2.28 Å, 1 Mg at 2.50 Å
Volume 215.9 Å³ per formula unit, formation energy −0.576 eV/atom
Same arrangement of atoms: MgCu2V4S8, MgCu2Cr4S8, MgCu2Rh4S8, MgCu2Zr4S8

MgYCo2Ni2
Space group Imm2 (No. 44), 12 atoms in the conventional cell
Cell: a = 4.824 Å, b = 5.018 Å, c = 7.123 Å
Y ×2 at 0.0000 0.5000 0.0004; neighbours 6 Ni at 2.87–2.94 Å, 6 Co at 2.92–2.94 Å, 4 Mg at 3.02–3.05 Å
Mg ×2 at 0.5000 0.5000 0.7446; neighbours 6 Ni at 2.84–3.00 Å, 6 Co at 2.89–2.94 Å, 4 Y at 3.02–3.05 Å
Co ×4 at 0.2497 0.5000 0.3767; neighbours 2 Co at 2.41 Å, 4 Ni at 2.48–2.50 Å, 3 Mg at 2.89–2.94 Å, 3 Y at 2.92–2.94 Å
Ni ×4 at 0.0000 0.7467 0.6257; neighbours 2 Ni at 2.48–2.54 Å, 4 Co at 2.48–2.50 Å, 3 Mg at 2.84–3.00 Å, 3 Y at 2.87–2.94 Å
Volume 86.2 Å³ per formula unit, formation energy −0.232 eV/atom

MgCo2O4
Space group Fd-3m (No. 227), 56 atoms in the conventional cell, origin choice 2
Cell: a = 8.065 Å
Mg ×8 at 0.3750 0.8750 0.8750; neighbours 4 O at 1.94 Å
Co ×16 at 0.5000 0.5000 0.0000; neighbours 6 O at 1.91 Å
O ×32 at 0.7639 0.7639 0.7639; neighbours 3 Co at 1.91 Å, 1 Mg at 1.94 Å
Volume 65.6 Å³ per formula unit, formation energy −1.861 eV/atom
Same arrangement of atoms: AgCr2S4, LiCo2S4, ZnAl2Se4, CdIn2Se4

MgCo2O4
Space group R3m (No. 160), 21 atoms in the conventional cell
Cell: a = 3.114 Å, c = 27.952 Å
Mg ×3 at 0.0000 0.0000 0.4649; neighbours 6 O at 2.09 Å
Co ×3 at 0.0000 0.0000 0.6963; neighbours 4 O at 1.78–1.89 Å
Co ×3 at 0.6667 0.3333 0.5669; neighbours 4 O at 1.79–1.88 Å
O ×3 at 0.6667 0.3333 0.6754; neighbours 3 Co at 1.89 Å
O ×3 at 0.3333 0.6667 0.5870; neighbours 3 Co at 1.88 Å
O ×3 at 0.6667 0.3333 0.5031; neighbours 1 Co at 1.79 Å, 3 Mg at 2.09 Å
O ×3 at 0.3333 0.6667 0.4267; neighbours 1 Co at 1.78 Å, 3 Mg at 2.09 Å
Volume 78.2 Å³ per formula unit, formation energy −1.594 eV/atom

MgCo4O8
Space group F-43m (No. 216), 52 atoms in the conventional cell
Cell: a = 8.000 Å
Mg ×4 at 0.7500 0.7500 0.2500; neighbours 4 O at 1.92 Å
Co ×16 at 0.1266 0.6266 0.3734; neighbours 6 O at 1.87–1.91 Å
O ×16 at 0.8592 0.8592 0.6408; neighbours 3 Co at 1.87 Å
O ×16 at 0.3888 0.8888 0.6112; neighbours 3 Co at 1.91 Å, 1 Mg at 1.92 Å
Volume 128.0 Å³ per formula unit, formation energy −1.424 eV/atom
Same arrangement of atoms: MgTi4S8

MgCo2O4
Space group P3m1 (No. 156), 42 atoms in the conventional cell
Cell: a = 5.719 Å, c = 14.037 Å
Mg ×1 at 0.0000 0.0000 0.0449; neighbours 4 O at 1.92–2.01 Å
Mg ×1 at 0.6667 0.3333 0.3791; neighbours 4 O at 1.91–2.00 Å
Mg ×1 at 0.3333 0.6667 0.3369; neighbours 6 O at 1.99–2.04 Å
Mg ×1 at 0.3333 0.6667 0.7105; neighbours 4 O at 1.94 Å
Mg ×1 at 0.6667 0.3333 0.9995; neighbours 6 O at 1.99–2.04 Å
Mg ×1 at 0.6667 0.3333 0.6212; neighbours 4 O at 1.94–1.98 Å
Co ×3 at 0.9965 0.4982 0.1665; neighbours 6 O at 1.88–1.95 Å
Co ×3 at 0.6659 0.8329 0.5013; neighbours 6 O at 1.89–1.95 Å
Co ×1 at 0.0000 0.0000 0.6660; neighbours 6 O at 1.89–1.91 Å
Co ×1 at 0.0000 0.0000 0.2887; neighbours 4 O at 1.87–1.95 Å
Co ×3 at 0.3312 0.1656 0.8312; neighbours 6 O at 1.90–1.93 Å
Co ×1 at 0.3333 0.6667 0.9557; neighbours 4 O at 1.89–1.95 Å
O ×3 at 0.3626 0.1813 0.0926; neighbours 2 Co at 1.88 Å, 2 Mg at 1.92–1.99 Å
O ×1 at 0.6667 0.3333 0.2369; neighbours 3 Co at 1.91 Å, 1 Mg at 2.00 Å
O ×3 at 0.0262 0.5131 0.4284; neighbours 2 Co at 1.89 Å, 2 Mg at 1.91–1.99 Å
O ×3 at 0.1769 0.8231 0.2421; neighbours 3 Co at 1.87–1.93 Å, 1 Mg at 2.04 Å
O ×1 at 0.3333 0.6667 0.5715; neighbours 3 Co at 1.92 Å, 1 Mg at 1.95 Å
O ×1 at 0.3333 0.6667 0.0946; neighbours 4 Co at 1.95 Å
O ×3 at 0.7055 0.8527 0.7537; neighbours 3 Co at 1.90 Å, 1 Mg at 1.94 Å
O ×3 at 0.8530 0.1470 0.5798; neighbours 3 Co at 1.89–1.91 Å, 1 Mg at 1.94 Å
O ×1 at 0.0000 0.0000 0.9019; neighbours 3 Co at 1.92 Å, 1 Mg at 2.01 Å
O ×1 at 0.0000 0.0000 0.4276; neighbours 4 Co at 1.95 Å
O ×3 at 0.5101 0.4899 0.9055; neighbours 3 Co at 1.89–1.92 Å, 1 Mg at 2.04 Å
O ×1 at 0.6667 0.3333 0.7620; neighbours 3 Co at 1.93 Å, 1 Mg at 1.98 Å
Volume 66.3 Å³ per formula unit, formation energy −1.813 eV/atom
Same arrangement of atoms: MgCr2O4, MgAl2O4, ZnCo2O4